# Crystal structure (computed, ±0.03 eV/atom)

### CsGeCl3
Space group R3m (No. 160), 15 atoms in the conventional cell
Cell: a = 7.564 Å, c = 9.331 Å
Cs ×3 at 0.0000 0.0000 0.0017; neighbours 12 Cl at 3.79–3.82 Å
Ge ×3 at 0.0000 0.0000 0.4885; neighbours 3 Cl at 2.37 Å
Cl ×9 at 0.1521 0.8479 0.3513; neighbours 1 Ge at 2.37 Å, 4 Cs at 3.79–3.82 Å
Volume 154.1 Å³ per formula unit, formation energy −1.549 eV/atom
Same arrangement of atoms: RbIO3

# Crystal structures (±0.05 eV per atom)

NaTc12Br25
Space group P-1 (No. 2), 38 atoms in the conventional cell
Cell: a = 9.459 Å, b = 10.487 Å, c = 11.123 Å, α = 83.45 °, β = 74.20 °, γ = 87.04 °
Na ×1; neighbours 6 Br at 2.94–3.22 Å
Tc ×2; neighbours 3 Tc at 2.16–2.68 Å, 4 Br at 2.48–3.09 Å
Tc ×2; neighbours 3 Tc at 2.16–2.69 Å, 3 Br at 2.46–2.50 Å
Tc ×2; neighbours 3 Tc at 2.17–2.68 Å, 4 Br at 2.46–3.18 Å
Tc ×2; neighbours 3 Tc at 2.17–2.67 Å, 4 Br at 2.47–2.94 Å
Tc ×2; neighbours 3 Tc at 2.17–2.69 Å, 3 Br at 2.46 Å
Tc ×2; neighbours 3 Tc at 2.17–2.67 Å, 4 Br at 2.47–3.09 Å
Br ×2; neighbours 2 Tc at 2.46 Å
Br ×2; neighbours 2 Tc at 2.46–2.48 Å
Br ×2; neighbours 2 Tc at 2.48 Å
Br ×2; neighbours 2 Tc at 2.47–2.49 Å
Br ×1; neighbours 6 Tc at 2.94–3.18 Å
Br ×2; neighbours 1 Tc at 2.50 Å, 1 Na at 2.94 Å
Br ×2; neighbours 2 Tc at 2.54–3.09 Å
Br ×2; neighbours 2 Tc at 2.46 Å
Br ×2; neighbours 2 Tc at 2.46–2.48 Å
Br ×2; neighbours 1 Tc at 2.47 Å
Br ×2; neighbours 1 Tc at 2.52 Å, 1 Na at 3.06 Å
Br ×2; neighbours 1 Tc at 2.50 Å, 1 Na at 3.22 Å
Br ×2; neighbours 1 Tc at 2.46 Å
Volume 1054.6 Å³ per formula unit, formation energy -18.98 eV per formula unit

---

CaMg6Al
Space group Amm2 (No. 38), 16 atoms in the conventional cell
Cell: a = 5.124 Å, b = 6.362 Å, c = 11.625 Å
Ca ×2; neighbours 2 Al at 3.19 Å, 10 Mg at 3.21–3.34 Å
Mg ×4; neighbours 8 Mg at 3.15–3.23 Å, 1 Al at 3.16 Å, 2 Ca at 3.29–3.34 Å
Mg ×4; neighbours 8 Mg at 3.11–3.45 Å, 2 Al at 3.13 Å, 2 Ca at 3.23 Å
Mg ×2; neighbours 10 Mg at 3.19–3.41 Å, 2 Al at 3.20 Å
Mg ×2; neighbours 10 Mg at 3.16–3.45 Å, 2 Ca at 3.21 Å
Al ×2; neighbours 8 Mg at 3.13–3.20 Å, 2 Ca at 3.19 Å
Volume 189.5 Å³ per formula unit, formation energy 0.09 eV per formula unit

---

Cu3N
Space group P-3m1 (No. 164), 4 atoms in the conventional cell
Cell: a = 2.738 Å, c = 6.589 Å
Cu ×2; neighbours 3 N at 2.03 Å, 3 Cu at 2.56 Å
Cu ×1; neighbours 12 Cu at 2.56–2.74 Å
N ×1; neighbours 6 Cu at 2.03 Å
Volume 42.8 Å³ per formula unit, formation energy 2.66 eV per formula unit

---

TiAs3
Space group P2_1 (No. 4), 8 atoms in the conventional cell
Cell: a = 5.303 Å, b = 5.398 Å, c = 5.307 Å, β = 104.05 °
Ti ×2; neighbours 8 As at 2.66–3.44 Å, 2 Ti at 3.55 Å
As ×2; neighbours 3 As at 2.46 Å, 2 Ti at 2.68–3.44 Å
As ×2; neighbours 2 As at 2.46 Å, 2 Ti at 2.72 Å
As ×2; neighbours 1 As at 2.47 Å, 4 Ti at 2.66–2.81 Å
Volume 73.7 Å³ per formula unit, formation energy -1.34 eV per formula unit

---

Ag2Te
Space group P2_1/c (No. 14), 12 atoms in the conventional cell
Cell: a = 7.971 Å, b = 4.407 Å, c = 8.972 Å, β = 122.87 °
Ag ×4; neighbours 6 Ag at 2.83–3.08 Å, 4 Te at 2.86–3.05 Å
Ag ×4; neighbours 4 Te at 2.84–2.98 Å, 4 Ag at 2.88–3.08 Å
Te ×4; neighbours 8 Ag at 2.84–3.05 Å
Volume 66.2 Å³ per formula unit, formation energy -0.34 eV per formula unit

---

Li3Co
Space group I4/mmm (No. 139), 8 atoms in the conventional cell
Cell: a = 3.936 Å, c = 7.768 Å
Li ×4; neighbours 8 Li at 2.76–2.78 Å, 4 Co at 2.76 Å
Li ×2; neighbours 8 Li at 2.76 Å, 4 Co at 2.78 Å
Co ×2; neighbours 12 Li at 2.76–2.78 Å
Volume 60.2 Å³ per formula unit, formation energy 1.25 eV per formula unit
Same arrangement of atoms: TcAg3, Zn3Sn, Ag3Cd, Cr3Ni

---

MgOs3B4
Space group Cmcm (No. 63), 32 atoms in the conventional cell
Cell: a = 2.897 Å, b = 11.843 Å, c = 9.730 Å
Mg ×4; neighbours 4 B at 2.58 Å, 8 Os at 2.84–2.97 Å, 2 Mg at 2.90 Å
B ×4; neighbours 6 Os at 2.20 Å
B ×4; neighbours 4 B at 2.00 Å, 4 Os at 2.18–2.23 Å
B ×8; neighbours 2 B at 2.00 Å, 4 Os at 2.17–2.22 Å, 2 Mg at 2.58 Å
Os ×8; neighbours 6 B at 2.17–2.23 Å, 6 Os at 2.78–2.90 Å, 2 Mg at 2.97 Å
Os ×4; neighbours 6 B at 2.18–2.20 Å, 4 Mg at 2.84 Å, 4 Os at 2.90 Å
Volume 83.4 Å³ per formula unit, formation energy -1.33 eV per formula unit

---

VOF
Space group P2/m (No. 10), 24 atoms in the conventional cell
Cell: a = 4.635 Å, b = 3.019 Å, c = 18.536 Å, β = 92.21 °
V ×2; neighbours 3 O at 1.84–1.94 Å, 3 F at 2.07–2.11 Å
V ×2; neighbours 2 O at 1.89 Å, 4 F at 2.02 Å
V ×1; neighbours 2 O at 1.89 Å, 4 F at 2.02 Å
V ×2; neighbours 4 O at 1.97 Å, 2 F at 2.04–2.07 Å
V ×1; neighbours 4 O at 1.97 Å, 2 F at 2.07 Å
O ×2; neighbours 3 V at 1.89–1.94 Å
O ×2; neighbours 3 V at 1.89–1.97 Å
O ×2; neighbours 3 V at 1.89–1.97 Å
O ×2; neighbours 3 V at 1.84–1.98 Å
F ×2; neighbours 3 V at 2.02–2.07 Å
F ×2; neighbours 3 V at 2.02–2.07 Å
F ×2; neighbours 3 V at 2.04–2.07 Å
F ×2; neighbours 3 V at 2.02–2.11 Å
Volume 32.4 Å³ per formula unit, formation energy -8.35 eV per formula unit